Relaxed crystal structures (computed, from a machine-learned potential, ±0.05 eV/atom)

CrAu4
Space group I4/m (No. 87), 10 atoms in the conventional cell
Cell: a = 6.397 Å, c = 3.999 Å
Cr ×2 at 0.0000 0.0000 0.0000; neighbours 12 Au at 2.84–2.86 Å
Au ×8 at 0.3982 0.2026 0.0000; neighbours 9 Au at 2.82–2.90 Å, 3 Cr at 2.84–2.86 Å
Volume 81.8 Å³ per formula unit, formation energy -0.007 eV/atom
Same arrangement of atoms: VAu4, MnAu4

Li4Ti3Nb2V3O16
Space group Cm (No. 8), 56 atoms in the conventional cell
Cell: a = 10.201 Å, b = 5.867 Å, c = 9.650 Å, β = 90.20 °
Li ×2 at 0.8349 0.5000 0.9012; neighbours 4 O at 1.93–1.95 Å
Li ×2 at 0.9995 0.0000 0.9882; neighbours 4 O at 1.78–2.00 Å
Li ×2 at 0.9974 0.0000 0.4918; neighbours 4 O at 1.79–1.97 Å
Li ×2 at 0.6665 0.0000 0.4018; neighbours 4 O at 1.92–1.98 Å
Ti ×4 at 0.9096 0.7443 0.2184; neighbours 6 O at 1.93–2.13 Å, 1 V at 2.80 Å, 1 Ti at 2.87 Å
Ti ×2 at 0.8257 0.0000 0.7240; neighbours 6 O at 1.91–2.14 Å, 2 V at 2.81 Å
Nb ×2 at 0.8297 0.5000 0.4955; neighbours 6 O at 1.90–2.15 Å
Nb ×2 at 0.6585 0.0000 0.9914; neighbours 6 O at 1.93–2.11 Å
V ×2 at 0.6742 0.5000 0.2123; neighbours 6 O at 2.01–2.10 Å, 2 Ti at 2.80 Å
V ×4 at 0.5866 0.2373 0.7125; neighbours 6 O at 1.99–2.11 Å, 1 V at 2.78 Å, 1 Ti at 2.81 Å
O ×4 at 0.9137 0.7479 0.5939; neighbours 1 Nb at 1.93 Å, 1 Li at 1.97 Å, 1 V at 2.10 Å, 1 Ti at 2.14 Å
O ×2 at 0.9807 0.5000 0.3412; neighbours 1 Li at 1.98 Å, 2 Ti at 1.99 Å, 1 Nb at 2.15 Å
O ×2 at 0.8402 0.5000 0.1010; neighbours 1 Li at 1.93 Å, 2 Ti at 1.96 Å, 1 V at 2.01 Å
O ×2 at 0.9993 0.0000 0.3068; neighbours 1 Li at 1.79 Å, 2 Ti at 1.95 Å, 1 V at 2.01 Å
O ×2 at 0.9975 0.0000 0.8041; neighbours 1 Li at 1.78 Å, 1 Ti at 1.91 Å, 2 V at 2.00 Å
O ×4 at 0.7630 0.7268 0.3442; neighbours 1 Ti at 1.93 Å, 1 Li at 1.96 Å, 1 V at 2.05 Å, 1 Nb at 2.09 Å
O ×2 at 0.8322 0.0000 0.0962; neighbours 1 Li at 2.00 Å, 1 Nb at 2.04 Å, 2 Ti at 2.06 Å
O ×2 at 0.6663 0.5000 0.5897; neighbours 1 Nb at 1.90 Å, 1 Li at 1.96 Å, 2 V at 2.11 Å
O ×4 at 0.7459 0.2197 0.8449; neighbours 1 Ti at 1.92 Å, 1 Li at 1.95 Å, 1 V at 2.07 Å, 1 Nb at 2.11 Å
O ×2 at 0.6772 0.0000 0.6001; neighbours 1 Li at 1.92 Å, 1 Ti at 1.93 Å, 2 V at 1.99 Å
O ×4 at 0.5813 0.2481 0.0934; neighbours 1 Nb at 1.93 Å, 1 Li at 1.98 Å, 1 V at 2.10 Å, 1 Ti at 2.13 Å
O ×2 at 0.5194 0.0000 0.8479; neighbours 1 Li at 1.95 Å, 1 Nb at 1.98 Å, 2 V at 2.03 Å
Volume 288.7 Å³ per formula unit, formation energy -2.784 eV/atom

Ba3Cu3Sc4O12
Space group I4/mcm (No. 140), 88 atoms in the conventional cell
Cell: a = 11.873 Å, c = 8.356 Å
Ba ×8 at 0.2227 0.2773 0.5000; neighbours 12 O at 2.67–3.33 Å
Ba ×4 at 0.0000 0.0000 0.0000; neighbours 12 O at 3.00–3.14 Å
Sc ×16 at 0.0000 0.7579 0.7500; neighbours 6 O at 2.04–2.18 Å
Cu ×8 at 0.8945 0.6055 0.0000; neighbours 4 O at 1.94–1.97 Å
Cu ×4 at 0.0000 0.5000 0.7500; neighbours 4 O at 1.95 Å
O ×16 at 0.9978 0.2641 0.5000; neighbours 1 Cu at 1.97 Å, 2 Sc at 2.11 Å, 3 Ba at 2.67–3.30 Å
O ×16 at 0.1280 0.8720 0.7500; neighbours 2 Sc at 2.04 Å, 4 Ba at 2.96–3.00 Å
O ×16 at 0.8844 0.3844 0.7313; neighbours 2 Cu at 1.94 Å, 2 Sc at 2.18 Å, 2 Ba at 2.88–3.33 Å
Volume 294.5 Å³ per formula unit, formation energy -2.891 eV/atom
Same arrangement of atoms: Ba3Cu3In4O12